# Crystal structures (computed, machine-learned potential, ±1.5 kcal/mol per atom)

ThIrSi
Space group I4_1md (No. 109), 12 atoms in the conventional cell
Cell: a = 4.154 Å, c = 14.264 Å
Th ×4 at 0.5000 0.5000 0.8285; neighbours 6 Ir at 3.09–3.21 Å, 6 Si at 3.14–3.21 Å, 8 Th at 4.13–4.15 Å
Si ×4 at 0.0000 0.0000 0.7501; neighbours 3 Ir at 2.38–2.40 Å, 6 Th at 3.14–3.21 Å
Ir ×4 at 0.0000 0.0000 0.9184; neighbours 3 Si at 2.38–2.40 Å, 6 Th at 3.09–3.21 Å
Volume 61.5 Å³ per formula unit, formation energy -70 kcal/mol
Same arrangement of atoms: NdPtSi, NdNiSi, LaRhAs, ThCoSi

LiZn2
Space group Fd-3m (No. 227), 48 atoms in the conventional cell, origin choice 2
Cell: a = 9.356 Å
Li ×16 at 0.0000 0.0000 0.0000; neighbours 6 Zn at 2.61 Å
Zn ×32 at 0.2761 0.7761 0.7761; neighbours 3 Li at 2.61 Å, 3 Zn at 2.62 Å
Volume 51.2 Å³ per formula unit, formation energy 10 kcal/mol
Same arrangement of atoms: LiAl2

---

# Crystal structures (±0.03 eV per atom)

### Li2Cr3BiO8
Space group R-3m (No. 166), 42 atoms in the conventional cell
Cell: a = 5.879 Å, c = 15.196 Å
Li ×6 at 0.6667 0.3333 0.4621
Cr ×9 at 0.1667 0.3333 0.3333
Bi ×3 at 0.0000 0.0000 0.5000
O ×6 at 0.3333 0.6667 0.4007
O ×18 at 0.8446 0.1554 0.4090
Volume 151.6 Å³ per formula unit, formation energy -28.18 eV per formula unit
Same arrangement of atoms: Cu2NiTi3S8, Li2Cr3TeO8, Mg2In3TiS8, Mg2DyTi3S8

### Hg2V2O7
Space group Pnma (No. 62), 44 atoms in the conventional cell
Cell: a = 7.104 Å, b = 3.624 Å, c = 21.509 Å
V ×4 at 0.0265 0.2500 0.8809
V ×4 at 0.1977 0.7500 0.9818
Hg ×4 at 0.2733 0.7500 0.7539
Hg ×4 at 0.4635 0.7500 0.1286
O ×4 at 0.5313 0.7500 0.7996
O ×4 at 0.8687 0.2500 0.8239
O ×4 at 0.2331 0.2500 0.8416
O ×4 at 0.1195 0.2500 0.9727
O ×4 at 0.0302 0.7500 0.9046
O ×4 at 0.4021 0.7500 0.9481
O ×4 at 0.2402 0.7500 0.0602
Volume 138.5 Å³ per formula unit, formation energy -18.65 eV per formula unit

### MgMnGe2O6
Space group P2_1/c (No. 14), 40 atoms in the conventional cell
Cell: a = 9.795 Å, b = 9.131 Å, c = 5.390 Å, β = 104.47 °
Mg ×4 at 0.2421 0.5111 0.9490
Mn ×4 at 0.2462 0.3456 0.4577
Ge ×4 at 0.0591 0.6627 0.3293
Ge ×4 at 0.4561 0.6578 0.7633
O ×4 at 0.3860 0.7106 0.0255
O ×4 at 0.1112 0.6792 0.6739
O ×4 at 0.3721 0.0073 0.2096
O ×4 at 0.1413 0.9807 0.7258
O ×4 at 0.8762 0.6574 0.2528
O ×4 at 0.6380 0.6567 0.8310
Volume 116.7 Å³ per formula unit, formation energy -22.88 eV per formula unit

### Ta6Br12ClO15
Space group P-1 (No. 2), 68 atoms in the conventional cell
Cell: a = 9.297 Å, b = 9.582 Å, c = 20.351 Å, α = 87.18 °, β = 81.35 °, γ = 72.05 °
Ta ×2 at 0.0546 0.1464 0.5749
Ta ×2 at 0.6402 0.2363 0.0131
Ta ×2 at 0.3705 0.1479 0.8793
Ta ×2 at 0.6597 0.4089 0.4981
Ta ×2 at 0.7302 0.9446 0.6304
Ta ×2 at 0.7883 0.8272 0.9156
Br ×2 at 0.8862 0.4156 0.5637
Br ×2 at 0.5866 0.1882 0.5589
Br ×2 at 0.8358 0.1314 0.6755
Br ×2 at 0.1283 0.2667 0.3099
Br ×2 at 0.9140 0.1315 0.4436
Br ×2 at 0.7356 0.8116 0.5245
Br ×2 at 0.5127 0.3277 0.9069
Br ×2 at 0.6346 0.9783 0.8249
Br ×2 at 0.8651 0.0584 0.9372
Br ×2 at 0.7277 0.0800 0.1163
Br ×2 at 0.3745 0.3504 0.0843
Br ×2 at 0.8595 0.7232 0.0314
Cl ×2 at 0.2246 0.5013 0.5956
O ×2 at 0.1784 0.1455 0.6285
O ×2 at 0.5304 0.5630 0.5465
O ×2 at 0.5537 0.9662 0.6731
O ×2 at 0.7238 0.3691 0.0201
O ×2 at 0.3029 0.2298 0.8093
O ×2 at 0.9490 0.7324 0.8653
O ×2 at 0.2170 0.5535 0.7648
O ×2 at 0.0498 0.6176 0.1807
O ×2 at 0.6463 0.4963 0.7592
O ×2 at 0.2572 0.8528 0.7109
O ×2 at 0.9899 0.3493 0.7615
O ×2 at 0.4503 0.3935 0.2628
O ×2 at 0.8677 0.0934 0.2579
O ×2 at 0.5603 0.6221 0.6748
O ×2 at 0.7340 0.4363 0.1846
Volume 852.5 Å³ per formula unit, formation energy -30.92 eV per formula unit